## Crystal structures (calculated, ±0.05 eV per atom)

### Be3Ti2Si3O12
Space group P2_1/c (No. 14), 80 atoms in the conventional cell
Cell: a = 7.949 Å, b = 7.507 Å, c = 15.776 Å, β = 120.13 °
Ti ×4 at 0.8370 0.4562 0.0896; neighbours 6 O at 1.95–2.28 Å
Ti ×4 at 0.1777 0.5535 0.4262; neighbours 6 O at 1.94–2.25 Å
Be ×4 at 0.1892 0.8428 0.7642; neighbours 4 O at 1.52–1.71 Å
Be ×4 at 0.8332 0.6567 0.4035; neighbours 4 O at 1.53–1.75 Å
Be ×4 at 0.5247 0.1528 0.4152; neighbours 4 O at 1.52–1.71 Å
Si ×4 at 0.1956 0.2271 0.7653; neighbours 4 O at 1.56–1.69 Å
Si ×4 at 0.5321 0.7306 0.9184; neighbours 4 O at 1.56–1.67 Å
Si ×4 at 0.8345 0.2315 0.9004; neighbours 4 O at 1.57–1.69 Å
O ×4 at 0.2855 0.1294 0.0366; neighbours 1 Si at 1.64 Å, 1 Be at 1.65 Å, 1 Ti at 2.04 Å
O ×4 at 0.2166 0.0367 0.8222; neighbours 1 Si at 1.65 Å, 1 Be at 1.67 Å, 1 Ti at 1.94 Å
O ×4 at 0.6406 0.5371 0.9597; neighbours 1 Si at 1.65 Å, 1 Be at 1.65 Å, 1 Ti at 1.95 Å
O ×4 at 0.9116 0.0356 0.8894; neighbours 1 Be at 1.63 Å, 1 Si at 1.64 Å, 1 Ti at 2.01 Å
O ×4 at 0.9303 0.1297 0.3551; neighbours 1 Be at 1.64 Å, 1 Si at 1.65 Å, 1 Ti at 2.06 Å
O ×4 at 0.0604 0.7568 0.4769; neighbours 1 Si at 1.69 Å, 1 Be at 1.75 Å, 2 Ti at 2.14–2.21 Å
O ×4 at 0.7140 0.6250 0.1467; neighbours 1 Si at 1.64 Å, 1 Be at 1.65 Å, 1 Ti at 2.06 Å
O ×4 at 0.7351 0.7269 0.8116; neighbours 1 Be at 1.53 Å, 1 Si at 1.56 Å
O ×4 at 0.3781 0.7391 0.8065; neighbours 1 Be at 1.52 Å, 1 Si at 1.56 Å
O ×4 at 0.6120 0.2393 0.8652; neighbours 1 Be at 1.52 Å, 1 Si at 1.57 Å
O ×4 at 0.0489 0.7445 0.8050; neighbours 1 Si at 1.69 Å, 1 Be at 1.71 Å, 2 Ti at 2.08–2.25 Å
O ×4 at 0.4025 0.7540 0.9746; neighbours 1 Si at 1.67 Å, 1 Be at 1.71 Å, 2 Ti at 2.12–2.28 Å
Volume 203.6 Å³ per formula unit, formation energy -60.52 eV per formula unit

### NdAs
Space group Fm-3m (No. 225), 8 atoms in the conventional cell
Cell: a = 5.962 Å
Nd ×4 at 0.0000 0.0000 0.0000; neighbours 6 As at 2.98 Å, 12 Nd at 4.22 Å
As ×4 at 0.5000 0.0000 0.0000; neighbours 6 Nd at 2.98 Å
Volume 53.0 Å³ per formula unit, formation energy -3.46 eV per formula unit

## Crystal structure (±0.05 eV/atom)

Tb3Pt
Space group Pnma (No. 62), 16 atoms in the conventional cell
Cell: a = 7.109 Å, b = 9.518 Å, c = 6.372 Å
Tb ×4 at 0.0273 0.7500 0.6319; neighbours 3 Pt at 2.82–3.81 Å, 12 Tb at 3.52–4.05 Å
Tb ×8 at 0.1803 0.5594 0.1731; neighbours 3 Pt at 2.87–3.32 Å, 11 Tb at 3.52–4.05 Å
Pt ×4 at 0.3864 0.7500 0.4448; neighbours 9 Tb at 2.82–3.81 Å
Volume 107.8 Å³ per formula unit, formation energy −0.666 eV/atom